Mixtures of solids and their lowest-energy products at 0 K (computed)

Bi2O3 + Os: no products of lower energy found
Co2S3 + SrS: no products of lower energy found
Gd2Te3 + Bi2Te3: no products of lower energy found
Sm2S3 + Re: no products of lower energy found
Sm2Te3 + 7 Ga2Te3 = 2 Ga7Te10 + 2 SmTe2   -10 ± 120 kJ/mol
In2Se3 + Yb2Se3: no products of lower energy found
GeCl4 + SrCl2: no products of lower energy found
RuCl3 + SbCl5: no products of lower energy found

---

3 FeSe + 2 Pm -> 3 Fe + Pm2Se3
Formation energies (kJ/mol): FeSe -56.7; Pm 0.0; Fe 0.0; Pm2Se3 -1078.1.
ΔE = 3×(0.0) + 1×(-1078.1) − 3×(-56.7) − 2×(0.0) ≈ -908 ± 30 kJ/mol

Er2S3 + 2 Pm -> Er + ErS + 2 PmS
Formation energies (kJ/mol): Er2S3 -1156; Pm 0; Er 0; ErS -436; PmS -462.
ΔE = 1×(0) + 1×(-436) + 2×(-462) − 1×(-1156) − 2×(0) = -204 ± 20 kJ/mol

3 Tl2O + 2 Ho -> 6 Tl + Ho2O3
Formation energies (kJ/mol): Tl2O -162.51; Ho 0.00; Tl 0.00; Ho2O3 -1888.00.
ΔE = 6×(0.00) + 1×(-1888.00) − 3×(-162.51) − 2×(0.00) ≈ -1400 ± 20 kJ/mol

ThSe2 + Bi: no products of lower energy found

Np2O5 + Mn -> MnO + 2 NpO2
Formation energies (kJ/mol): Np2O5 -2175.2; Mn 0.0; MnO -394.0; NpO2 -1064.4.
ΔE = 1×(-394.0) + 2×(-1064.4) − 1×(-2175.2) − 1×(0.0) ≈ -348 ± 15 kJ/mol

SrCl2 + Hf: no products of lower energy found

HfF4 + Pt: no products of lower energy found

ScCl3 + Sn: no products of lower energy found

3 HfBr4 + 4 Ac -> 3 Hf + 4 AcBr3
Formation energies (kJ/mol): HfBr4 -708.67; Ac 0.00; Hf 0.00; AcBr3 -920.42.
ΔE = 3×(0.00) + 4×(-920.42) − 3×(-708.67) − 4×(0.00) ≈ -1556 ± 40 kJ/mol

NaF + Ce: no products of lower energy found